# Crystal structure (calculated, ±0.7 kcal/mol per atom)

Zn2MoWO6
Space group R3 (No. 146), 30 atoms in the conventional cell
Cell: a = 5.237 Å, c = 13.772 Å
Zn ×3; neighbours 3 O at 1.94 Å
Zn ×3; neighbours 3 O at 1.98 Å
Mo ×3; neighbours 6 O at 2.08 Å
W ×3; neighbours 6 O at 1.95–1.99 Å
O ×9; neighbours 1 W at 1.95 Å, 1 Zn at 1.98 Å, 1 Mo at 2.08 Å
O ×9; neighbours 1 Zn at 1.94 Å, 1 W at 1.99 Å, 1 Mo at 2.09 Å
Volume 109.0 Å³ per formula unit, formation energy −414 kcal/mol